Crystal structures (computed, ±1.2 kcal/mol per atom)

### AuSe
Space group C2/m (No. 12), 8 atoms in the conventional cell
Cell: a = 8.239 Å, b = 3.663 Å, c = 6.295 Å, β = 106.25 °
Au ×2 at 0.5000 0.0000 0.0000
Au ×2 at 0.0000 0.0000 0.5000
Se ×4 at 0.3393 0.5000 0.7684
Volume 45.6 Å³ per formula unit, formation energy 0 kcal/mol

### AuSe
Space group P6_3/mmc (No. 194), 4 atoms in the conventional cell
Cell: a = 4.060 Å, c = 5.713 Å
Au ×2 at 0.0000 0.0000 0.0000
Se ×2 at 0.3333 0.6667 0.2500
Volume 40.8 Å³ per formula unit, formation energy 12 kcal/mol
Same arrangement of atoms: CoSe, NiSe

### Au3Si
Space group P6_3 (No. 173), 8 atoms in the conventional cell
Cell: a = 5.468 Å, c = 5.293 Å
Si ×2 at 0.6667 0.3333 0.3417
Au ×6 at 0.3293 0.0965 0.7192
Volume 68.6 Å³ per formula unit, formation energy 14 kcal/mol
Same arrangement of atoms: Au3P

---

Au10Si3
Space group I-43m (No. 217), 52 atoms in the conventional cell
Cell: a = 9.529 Å
Si ×12 at 0.0000 0.0000 0.6953
Au ×24 at 0.6471 0.9679 0.6471
Au ×8 at 0.3447 0.3447 0.3447
Au ×8 at 0.6639 0.6639 0.6639
Volume 216.3 Å³ per formula unit, formation energy 41 kcal/mol

SmAu2Si2
Space group I4/mmm (No. 139), 10 atoms in the conventional cell
Cell: a = 4.242 Å, c = 10.152 Å
Sm ×2 at 0.5000 0.5000 0.5000
Si ×4 at 0.5000 0.5000 0.1134
Au ×4 at 0.0000 0.5000 0.2500
Volume 91.3 Å³ per formula unit, formation energy −69 kcal/mol

SrAuSi3
Space group I4mm (No. 107), 10 atoms in the conventional cell
Cell: a = 4.390 Å, c = 9.890 Å
Sr ×2 at 0.5000 0.5000 0.5020
Si ×2 at 0.0000 0.0000 0.6193
Si ×4 at 0.5000 0.0000 0.7444
Au ×2 at 0.5000 0.5000 0.8672
Volume 95.3 Å³ per formula unit, formation energy −39 kcal/mol